## Crystal structures of MgMn4Fe2O8 (calculated, ±10 kJ/mol)

A) P1, 174.7 Å³ per formula unit, energy above the lowest 78.5 kJ/mol; a = 5.901 Å, b = 6.220 Å, c = 6.352 Å, α = 61.1 °, β = 62.9 °, γ = 89.6 °
   Mg: 4 O at 1.91–2.00 Å
   Mn: 4 to 6 O at 1.97–2.33 Å
   Fe: 5 O at 1.89–2.11 Å
   O: 0 to 1 Mg at 1.91–2.00 Å, 1 to 2 Fe at 1.89–2.11 Å, 2 to 3 Mn at 1.97–2.33 Å
B) Imm2, 171.3 Å³ per formula unit, energy above the lowest 107.4 kJ/mol; a = 5.966 Å, b = 6.128 Å, c = 9.372 Å
   Mg: 4 O at 1.94–2.03 Å
   Mn: 4 to 5 O at 1.96–2.19 Å, 0 to 1 Mn at 2.65 Å
   Fe: 6 O at 1.94–2.30 Å
   O: 1 to 2 Fe at 1.94–2.30 Å, 1 to 3 Mn at 1.96–2.19 Å, 0 to 1 Mg at 1.94–2.03 Å
C) I-4m2, 182.8 Å³ per formula unit, energy above the lowest 533.8 kJ/mol; a = 5.937 Å, c = 10.375 Å
   Mg: 4 O at 2.01 Å
   Mn: 5 O at 2.04–2.17 Å, 2 Mn at 2.50 Å
   Fe: 4 O at 1.95 Å
   O: 1 Fe at 1.95 Å, 0 to 1 Mg at 2.01 Å, 2 to 3 Mn at 2.04–2.17 Å
D) C2/m, 165.9 Å³ per formula unit, energy above the lowest 0.0 kJ/mol; a = 10.338 Å, b = 5.969 Å, c = 6.325 Å, β = 121.8 °
   Mg: 6 O at 2.09–2.12 Å
   Mn: 4 to 6 O at 1.92–2.33 Å
   Fe: 6 O at 1.95–2.11 Å
   O: 1 to 2 Fe at 1.95–2.11 Å, 2 to 3 Mn at 1.92–2.33 Å, 0 to 1 Mg at 2.09–2.12 Å


## Crystal structures of MgMn4FeO8 (±9 kJ/mol)

a) Cm, 152.1 Å³ per formula unit, energy above the lowest 0.0 kJ/mol; a = 10.703 Å, b = 5.783 Å, c = 5.822 Å, β = 122.4 °
   Mg: 4 O at 1.97–2.02 Å
   Mn: 4 to 6 O at 1.92–2.27 Å
   Fe: 6 O at 1.99–2.10 Å
   O: 2 to 4 Mn at 1.92–2.27 Å, 0 to 1 Fe at 1.99–2.10 Å, 0 to 1 Mg at 1.97–2.02 Å
b) P-1, 152.5 Å³ per formula unit, energy above the lowest 137.6 kJ/mol; a = 5.808 Å, b = 5.953 Å, c = 6.033 Å, α = 118.3 °, β = 90.8 °, γ = 118.9 °
   Mg: 6 O at 2.05–2.13 Å
   Mn: 6 O at 1.90–2.26 Å
   Fe: 6 O at 1.98–2.05 Å
   O: 2 to 4 Mn at 1.90–2.26 Å, 0 to 1 Fe at 1.98–2.05 Å, 0 to 1 Mg at 2.05–2.13 Å
c) C2/m, 152.7 Å³ per formula unit, energy above the lowest 155.1 kJ/mol; a = 10.454 Å, b = 5.870 Å, c = 6.159 Å, β = 126.1 °
   Mg: 6 O at 2.10–2.15 Å
   Mn: 6 O at 1.90–2.15 Å
   Fe: 6 O at 2.10–2.18 Å
   O: 2 to 4 Mn at 1.90–2.15 Å, 0 to 1 Fe at 2.10–2.18 Å, 0 to 1 Mg at 2.10–2.15 Å


## Crystal structures of MgMn4In2O10 (±11 kJ/mol)

A) Cm, 207.1 Å³ per formula unit, relative energy 0.0 kJ/mol; a = 10.385 Å, b = 3.701 Å, c = 10.947 Å, β = 100.1 °
   Mg: 6 O at 1.95–2.25 Å
   Mn: 5 to 6 O at 1.84–2.51 Å
   In: 5 O at 2.01–2.23 Å
   O: 1 to 3 Mn at 1.84–2.51 Å, 0 to 2 In at 2.01–2.23 Å, 0 to 2 Mg at 1.95–2.25 Å
B) Cm, 200.7 Å³ per formula unit, relative energy 44.2 kJ/mol; a = 10.770 Å, b = 3.736 Å, c = 9.983 Å, β = 92.1 °
   Mg: 6 O at 2.04–2.38 Å
   Mn: 5 to 6 O at 1.79–2.28 Å
   In: 6 O at 2.04–2.44 Å
   O: 2 to 3 Mn at 1.79–2.28 Å, 1 to 2 In at 2.04–2.44 Å, 0 to 2 Mg at 2.04–2.38 Å


## Crystal structures of MgMn4Ta4Nb4O24 (±7 meV/atom)

A) P1, 444.7 Å³ per formula unit, energy above the lowest 33 meV/atom; a = 5.178 Å, b = 5.937 Å, c = 14.523 Å, α = 89.7 °, β = 84.9 °, γ = 89.3 °
   Mg: 4 O at 1.87–1.96 Å
   Ta: 6 O at 1.81–2.28 Å
   Mn: 4 to 6 O at 2.00–2.27 Å
   Nb: 6 O at 1.78–2.37 Å
   O: 0 to 2 Nb at 1.78–2.37 Å, 0 to 2 Ta at 1.81–2.28 Å, 0 to 2 Mn at 2.00–2.27 Å, 0 to 1 Mg at 1.87–1.96 Å
B) P1, 443.6 Å³ per formula unit, energy above the lowest 31 meV/atom; a = 5.173 Å, b = 5.932 Å, c = 14.512 Å, α = 89.3 °, β = 85.1 °, γ = 89.1 °
   Mg: 4 O at 1.85–1.97 Å
   Ta: 6 O at 1.81–2.37 Å
   Mn: 4 to 6 O at 2.00–2.25 Å
   Nb: 6 O at 1.79–2.36 Å
   O: 0 to 2 Nb at 1.79–2.36 Å, 0 to 2 Ta at 1.81–2.37 Å, 0 to 1 Mg at 1.85–1.97 Å, 0 to 2 Mn at 2.00–2.25 Å
C) P2, 431.0 Å³ per formula unit, energy above the lowest 12 meV/atom; a = 5.098 Å, b = 5.853 Å, c = 14.445 Å, β = 90.3 °
   Mg: 6 O at 2.01–2.05 Å
   Ta: 6 O at 1.81–2.29 Å
   Mn: 6 O at 2.12–2.29 Å
   Nb: 6 O at 1.79–2.38 Å
   O: 0 to 2 Nb at 1.79–2.38 Å, 0 to 2 Ta at 1.81–2.29 Å, 0 to 1 Mg at 2.01–2.05 Å, 0 to 2 Mn at 2.12–2.29 Å
D) P2, 432.5 Å³ per formula unit, energy above the lowest 17 meV/atom; a = 5.107 Å, b = 5.839 Å, c = 14.506 Å, β = 90.1 °
   Mg: 6 O at 2.02–2.04 Å
   Ta: 6 O at 1.81–2.29 Å
   Mn: 6 O at 2.11–2.33 Å
   Nb: 6 O at 1.78–2.36 Å
   O: 0 to 2 Nb at 1.78–2.36 Å, 0 to 2 Ta at 1.81–2.29 Å, 0 to 2 Mn at 2.11–2.33 Å, 0 to 1 Mg at 2.02–2.04 Å
E) P1, 433.7 Å³ per formula unit, energy above the lowest 0 meV/atom; a = 5.081 Å, b = 5.873 Å, c = 14.537 Å, α = 90.7 °, β = 91.2 °, γ = 90.5 °
   Mg: 6 O at 1.97–2.25 Å
   Ta: 6 O at 1.82–2.33 Å, 0 to 1 Nb at 2.70 Å
   Mn: 5 to 6 O at 2.04–2.41 Å
   Nb: 6 O at 1.78–2.53 Å, 0 to 1 Ta at 2.70 Å
   O: 0 to 2 Nb at 1.78–2.53 Å, 0 to 1 Mg at 1.97–2.25 Å, 0 to 2 Ta at 1.82–2.33 Å, 0 to 2 Mn at 2.04–2.41 Å